## Relaxed crystal structures (calculated, ±0.05 eV/atom)

### CaNi2O4
Space group Cm (No. 8), 84 atoms in the conventional cell
Cell: a = 10.714 Å, b = 6.113 Å, c = 14.407 Å, β = 92.88 °
Ca ×2 at 0.1564 0.0000 0.9544
Ca ×2 at 0.3415 0.5000 0.6722
Ca ×2 at 0.1666 0.5000 0.8317
Ca ×2 at 0.1606 0.0000 0.3291
Ca ×2 at 0.4989 0.5000 0.4988
Ca ×2 at 0.3341 0.0000 0.1671
Ni ×4 at 0.4179 0.2365 0.8359
Ni ×2 at 0.4901 0.0000 0.6202
Ni ×2 at 0.4992 0.0000 0.9990
Ni ×4 at 0.2490 0.7485 0.5007
Ni ×2 at 0.3152 0.5000 0.2912
Ni ×4 at 0.0810 0.2602 0.1651
Ni ×2 at 0.1828 0.0000 0.7085
Ni ×2 at 0.0102 0.5000 0.3781
Ni ×2 at 0.3650 0.5000 0.0383
O ×4 at 0.0531 0.7097 0.9194
O ×2 at 0.4772 0.0000 0.7549
O ×2 at 0.3568 0.0000 0.9187
O ×4 at 0.3990 0.7589 0.5759
O ×2 at 0.0265 0.0000 0.7626
O ×2 at 0.3068 0.5000 0.4263
O ×4 at 0.2684 0.7641 0.7633
O ×2 at 0.3625 0.5000 0.9038
O ×2 at 0.1553 0.5000 0.5858
O ×4 at 0.2299 0.2634 0.2383
O ×2 at 0.3470 0.0000 0.4142
O ×4 at 0.1007 0.2602 0.4246
O ×2 at 0.1357 0.0000 0.1066
O ×2 at 0.1906 0.0000 0.5748
O ×2 at 0.4721 0.5000 0.2454
O ×2 at 0.1482 0.5000 0.0755
O ×4 at 0.4409 0.2273 0.0775
O ×2 at 0.0229 0.5000 0.2412
Volume 78.5 Å³ per formula unit, formation energy -1.514 eV/atom

### Rb4CeH12C3O17
Space group P-1 (No. 2), 74 atoms in the conventional cell
Cell: a = 9.991 Å, b = 10.445 Å, c = 10.721 Å, α = 109.58 °, β = 106.83 °, γ = 97.21 °
Rb ×2 at 0.6470 0.0053 0.6757
Rb ×2 at 0.7162 0.5604 0.4808
Rb ×2 at 0.8306 0.2241 0.1112
Rb ×2 at 0.2216 0.1902 0.7441
Ce ×2 at 0.1629 0.4763 0.1618
H ×2 at 0.5291 0.2020 0.9321
H ×2 at 0.5720 0.2426 0.3041
H ×2 at 0.3167 0.7398 0.5498
H ×2 at 0.2466 0.8834 0.6738
H ×2 at 0.9321 0.9931 0.6098
H ×2 at 0.6796 0.8478 0.8947
H ×2 at 0.9318 0.6241 0.1428
H ×2 at 0.5363 0.2059 0.8660
H ×2 at 0.8238 0.8554 0.8805
H ×2 at 0.8924 0.0327 0.5717
H ×2 at 0.6071 0.5029 0.0685
H ×2 at 0.0844 0.8222 0.5937
C ×2 at 0.9740 0.3821 0.6384
C ×2 at 0.5606 0.3247 0.6659
C ×2 at 0.5208 0.6125 0.8838
O ×2 at 0.4759 0.2993 0.1696
O ×2 at 0.9531 0.5326 0.2292
O ×2 at 0.9645 0.6882 0.4373
O ×2 at 0.9396 0.6830 0.0865
O ×2 at 0.3453 0.7071 0.2514
O ×2 at 0.6122 0.4572 0.1362
O ×2 at 0.4054 0.1080 0.6104
O ×2 at 0.8461 0.1028 0.3194
O ×2 at 0.1404 0.3211 0.2126
O ×2 at 0.6075 0.1925 0.3635
O ×2 at 0.6293 0.5826 0.9549
O ×2 at 0.4184 0.5620 0.3524
O ×2 at 0.1621 0.6237 0.4032
O ×2 at 0.2348 0.0825 0.0868
O ×2 at 0.9413 0.3587 0.9591
O ×2 at 0.4270 0.2413 0.5922
O ×2 at 0.5505 0.0238 0.0548
Volume 488.9 Å³ per formula unit, formation energy -1.353 eV/atom

### Li3FeCPO7
Space group P1 (No. 1), 26 atoms in the conventional cell
Cell: a = 5.071 Å, b = 6.153 Å, c = 8.706 Å, α = 85.48 °, β = 80.19 °, γ = 86.89 °
Li ×1 at 0.0651 0.2414 0.3002
Li ×1 at 0.9681 0.7758 0.2875
Li ×1 at 0.3260 0.3121 0.7733
Li ×1 at 0.4391 0.7917 0.7843
Li ×1 at 0.6382 0.1197 0.0696
Li ×1 at 0.9049 0.6179 0.9306
Fe ×1 at 0.4171 0.5140 0.3849
Fe ×1 at 0.9640 0.9985 0.6713
P ×1 at 0.5477 0.0027 0.4377
P ×1 at 0.8378 0.4989 0.6199
C ×1 at 0.1199 0.0157 0.0005
C ×1 at 0.3757 0.5145 0.0470
O ×1 at 0.2193 0.5481 0.1765
O ×1 at 0.6193 0.4506 0.0465
O ×1 at 0.0302 0.0559 0.1418
O ×1 at 0.5631 0.8060 0.3366
O ×1 at 0.4324 0.1970 0.3448
O ×1 at 0.0088 0.5458 0.4597
O ×1 at 0.8375 0.0437 0.4558
O ×1 at 0.5551 0.4470 0.6002
O ×1 at 0.3733 0.9587 0.5981
O ×1 at 0.9675 0.3115 0.7123
O ×1 at 0.8185 0.6992 0.7192
O ×1 at 0.2803 0.5442 0.9182
O ×1 at 0.9524 0.9450 0.9215
O ×1 at 0.3641 0.0442 0.9366
Volume 133.3 Å³ per formula unit, formation energy -2.224 eV/atom